# X5Te4 (I4/m), X = Ti, Zr and Hf (computed, ±0.7 kcal/mol per atom)

Ti5Te4: a 10.124 Å; c 3.727 Å; X–Te distance 2.77 Å; energy of formation -167 kcal/mol. Zr5Te4: a 10.724 Å; c 3.831 Å; X–Te distance 2.91 Å; energy of formation -207 kcal/mol. Hf5Te4: a 10.612 Å; c 3.758 Å; X–Te distance 2.89 Å; energy of formation -167 kcal/mol.

---

# Q6CCl14 (Cmce), Q = Ti, Zr and Hf (±0.03 eV/atom)

{"compound": "Ti6CCl14", "a (Å)": "13.360", "b (Å)": "12.060", "c (Å)": "10.861", "volume per formula unit (Å³)": "437.5", "Q–C distance (Å)": "2.07", "formation energy (eV/atom)": "-1.824"}
{"compound": "Zr6CCl14", "a (Å)": "13.950", "b (Å)": "12.502", "c (Å)": "11.416", "volume per formula unit (Å³)": "497.8", "Q–C distance (Å)": "2.23", "formation energy (eV/atom)": "-2.038"}
{"compound": "Hf6CCl14", "a (Å)": "13.852", "b (Å)": "12.435", "c (Å)": "11.318", "volume per formula unit (Å³)": "487.4", "Q–C distance (Å)": "2.20", "formation energy (eV/atom)": "-1.989"}

---

# R7P4 (C2/m), R = Ti, Zr and Hf (±0.05 eV per atom)

compound  a (Å)   b (Å)  c (Å)   β (°)  R–P distance (Å)  formation energy (eV per formula unit)
Ti7P4     14.595  3.387  13.563  104.6  2.40              -12.95
Zr7P4     15.732  3.596  14.702  104.7  2.57              -14.19
Hf7P4     15.665  3.520  14.542  104.4  2.55              -13.12

---

# HfG2 (P6_3/mmc), G = Mn, Tc and Re (±0.05 eV/atom)

{"compound": "HfMn2", "a (Å)": "4.953", "c (Å)": "8.167", "volume per formula unit (Å³)": "43.4", "shortest distance from G (Å)": "2.41", "formation energy (eV/atom)": "−0.267"}
{"compound": "HfTc2", "a (Å)": "5.179", "c (Å)": "8.612", "volume per formula unit (Å³)": "50.0", "shortest distance from G (Å)": "2.50", "formation energy (eV/atom)": "−0.382"}
{"compound": "HfRe2", "a (Å)": "5.240", "c (Å)": "8.578", "volume per formula unit (Å³)": "51.0", "shortest distance from G (Å)": "2.54", "formation energy (eV/atom)": "−0.407"}

---

# LAs (P6_3/mmc), L = Ti, Zr and Hf (±1.2 kcal/mol per atom)

compound,a (Å),c (Å),volume per formula unit (Å³),L–As distance (Å),formation energy from the elements (kcal/mol)
TiAs,3.633,12.008,34.3,2.53,-47
ZrAs,3.799,12.822,40.1,2.66,-61
HfAs,3.768,12.669,38.9,2.63,-55

---

# TCl4O16 (C2/c), T = Ti, Zr and Hf (±3 kJ/mol per atom)

- TiCl4O16: a 12.279 Å, b 7.702 Å, c 12.769 Å, β 108.9 °, volume per formula unit 285.7 Å³, energy of formation -627 kJ/mol
- ZrCl4O16: a 12.560 Å, b 7.741 Å, c 13.112 Å, β 108.9 °, volume per formula unit 301.5 Å³, energy of formation -826 kJ/mol
- HfCl4O16: a 12.530 Å, b 7.744 Å, c 13.094 Å, β 108.9 °, volume per formula unit 300.5 Å³, energy of formation -846 kJ/mol